Mixtures of solids and their lowest-energy products at 0 K (computed, from a machine-learned potential)

AlI3 + FeI2: no products of lower energy found

3 YbF3 + U ⟶ UF3 + 3 YbF2
Formation energies (eV): YbF3 -16.97; U 0.00; UF3 -15.61; YbF2 -11.85.
ΔE = 1×(-15.61) + 3×(-11.85) − 3×(-16.97) − 1×(0.00) = -0.25 ± 0.3 eV